Relaxed crystal structures (calculated, from a machine-learned potential, ±0.05 eV/atom)

Cs3MnZr7Cl20
Space group R-3c (No. 167), 186 atoms in the conventional cell
Cell: a = 12.771 Å, c = 34.916 Å
Cs ×18 at 0.0000 0.5000 0.5000
Zr ×36 at 0.1554 0.1512 0.4599
Zr ×6 at 0.6667 0.3333 0.5833
Mn ×6 at 0.0000 0.0000 0.5000
Cl ×36 at 0.1608 0.9957 0.4148
Cl ×36 at 0.1578 0.8297 0.5000
Cl ×18 at 0.6667 0.6728 0.5833
Cl ×18 at 0.6667 0.1480 0.5833
Cl ×12 at 0.6667 0.3333 0.6534
Volume 822.0 Å³ per formula unit, formation energy -2.042 eV/atom

---

Cu4H7SO11
Space group Pc (No. 7), 46 atoms in the conventional cell
Cell: a = 8.533 Å, b = 6.429 Å, c = 9.627 Å, β = 120.75 °
Cu ×2 at 0.0735 0.0587 0.1337
Cu ×2 at 0.0399 0.4537 0.5989
Cu ×2 at 0.8808 0.6849 0.2795
Cu ×2 at 0.8530 0.8205 0.7462
H ×2 at 0.3639 0.7341 0.6749
H ×2 at 0.7351 0.5544 0.8598
H ×2 at 0.3507 0.4705 0.8353
H ×2 at 0.2341 0.7364 0.4889
H ×2 at 0.2162 0.6053 0.8600
H ×2 at 0.5245 0.9176 0.5092
H ×2 at 0.5861 0.7059 0.4831
S ×2 at 0.3814 0.8164 0.1267
O ×2 at 0.5736 0.2139 0.0629
O ×2 at 0.8555 0.4269 0.3683
O ×2 at 0.2280 0.4654 0.8292
O ×2 at 0.2373 0.7560 0.5904
O ×2 at 0.9334 0.9252 0.2114
O ×2 at 0.5199 0.5102 0.3190
O ×2 at 0.1964 0.8014 0.1124
O ×2 at 0.9433 0.7018 0.6201
O ×2 at 0.3561 0.1408 0.4695
O ×2 at 0.4587 0.4117 0.6557
O ×2 at 0.5024 0.0548 0.7587
Volume 227.0 Å³ per formula unit, formation energy -0.869 eV/atom

---

RbAlAs2O7
Space group P-1 (No. 2), 22 atoms in the conventional cell
Cell: a = 6.226 Å, b = 6.325 Å, c = 8.193 Å, α = 96.53 °, β = 104.13 °, γ = 102.72 °
Rb ×1 at 0.0000 0.0000 0.0000
Rb ×1 at 0.0000 0.0000 0.5000
Al ×2 at 0.6228 0.3130 0.7721
As ×2 at 0.1752 0.4718 0.8128
As ×2 at 0.5084 0.7561 0.6639
O ×2 at 0.3347 0.2926 0.8157
O ×2 at 0.4671 0.2546 0.5329
O ×2 at 0.5757 0.0090 0.7716
O ×2 at 0.3269 0.3794 0.2210
O ×2 at 0.0925 0.6780 0.2726
O ×2 at 0.7758 0.3645 0.3419
O ×2 at 0.2245 0.6478 0.9905
Volume 150.2 Å³ per formula unit, formation energy -2.121 eV/atom

---

HfCo2Si2
Space group I4/mmm (No. 139), 10 atoms in the conventional cell
Cell: a = 3.714 Å, c = 9.589 Å
Hf ×2 at 0.5000 0.5000 0.5000
Co ×4 at 0.5000 0.0000 0.7500
Si ×4 at 0.5000 0.5000 0.8794
Volume 66.1 Å³ per formula unit, formation energy -0.747 eV/atom